Crystal structures (computed, from a machine-learned potential, ±0.05 eV/atom)

NaSc3
Space group I4/mmm (No. 139), 8 atoms in the conventional cell
Cell: a = 4.567 Å, c = 10.030 Å
Na ×2 at 0.5000 0.5000 0.5000; neighbours 12 Sc at 3.23–3.39 Å
Sc ×4 at 0.5000 0.0000 0.7500; neighbours 8 Sc at 3.23–3.39 Å, 4 Na at 3.39 Å
Sc ×2 at 0.5000 0.5000 0.0000; neighbours 4 Na at 3.23 Å, 8 Sc at 3.39 Å
Volume 104.6 Å³ per formula unit, formation energy 0.411 eV/atom
Same arrangement of atoms: K3Tb, IrCd3, Be3Ni, Au3Tl

NaScSn
Space group F-43m (No. 216), 12 atoms in the conventional cell
Cell: a = 6.926 Å
Na ×4 at 0.7500 0.2500 0.2500; neighbours 4 Sc at 3.00 Å, 6 Sn at 3.46 Å
Sc ×4 at 0.5000 0.5000 0.0000; neighbours 4 Na at 3.00 Å, 4 Sn at 3.00 Å
Sn ×4 at 0.2500 0.7500 0.7500; neighbours 4 Sc at 3.00 Å, 6 Na at 3.46 Å
Volume 83.1 Å³ per formula unit, formation energy 0.010 eV/atom
Same arrangement of atoms: FePtSb, MnRhSb, LiMgP, WCoTl


Crystal structures (±3 kJ/mol per atom)

Na3SiSe4
Space group P2_1/c (No. 14), 64 atoms in the conventional cell
Cell: a = 7.260 Å, b = 16.815 Å, c = 13.642 Å, β = 98.95 °
Na ×4 at 0.5518 0.9499 0.2182; neighbours 6 Se at 2.81–3.34 Å
Na ×4 at 0.0754 0.6731 0.7337; neighbours 6 Se at 2.88–3.55 Å
Na ×4 at 0.4841 0.7011 0.2148; neighbours 6 Se at 2.87–3.71 Å
Na ×4 at 0.9198 0.6101 0.4811; neighbours 6 Se at 2.86–3.24 Å
Na ×4 at 0.7953 0.6711 0.9916; neighbours 5 Se at 2.88–3.13 Å
Na ×4 at 0.2513 0.9337 0.4984; neighbours 6 Se at 2.99–3.15 Å
Si ×4 at 0.1052 0.0273 0.2687; neighbours 4 Se at 2.22–2.35 Å
Si ×4 at 0.3844 0.7768 0.9737; neighbours 4 Se at 2.24–2.34 Å
Se ×4 at 0.1751 0.9676 0.1337; neighbours 1 Si at 2.22 Å, 4 Na at 2.81–2.89 Å
Se ×4 at 0.7017 0.1060 0.1145; neighbours 1 Si at 2.34 Å, 1 Se at 2.38 Å, 3 Na at 3.22–3.28 Å
Se ×4 at 0.3579 0.0662 0.3728; neighbours 1 Si at 2.24 Å, 5 Na at 2.88–3.34 Å
Se ×4 at 0.1621 0.7339 0.0573; neighbours 1 Si at 2.24 Å, 5 Na at 2.88–3.24 Å
Se ×4 at 0.9776 0.1515 0.2165; neighbours 1 Si at 2.35 Å, 1 Se at 2.38 Å, 3 Na at 2.99–3.71 Å
Se ×4 at 0.4413 0.8164 0.3645; neighbours 1 Si at 2.24 Å, 5 Na at 2.87–3.19 Å
Se ×4 at 0.6366 0.8190 0.0771; neighbours 1 Si at 2.25 Å, 5 Na at 2.86–3.55 Å
Se ×4 at 0.0953 0.4583 0.1539; neighbours 1 Si at 2.25 Å, 5 Na at 2.87–3.13 Å
Volume 205.6 Å³ per formula unit, formation energy -797 kJ/mol

Na3Sm2Si2Se6
Space group C2/m (No. 12), 26 atoms in the conventional cell
Cell: a = 7.144 Å, b = 12.339 Å, c = 7.806 Å, β = 107.78 °
Na ×2 at 0.0000 0.0000 0.5000; neighbours 6 Se at 2.97–3.16 Å
Na ×4 at 0.5000 0.1735 0.5000; neighbours 6 Se at 2.97–3.10 Å
Sm ×4 at 0.5000 0.3339 0.0000; neighbours 6 Se at 3.08 Å
Si ×4 at 0.4486 0.0000 0.8421; neighbours 3 Se at 2.31 Å, 1 Si at 2.35 Å
Se ×4 at 0.7269 0.0000 0.7515; neighbours 1 Si at 2.31 Å, 3 Na at 3.02–3.16 Å, 2 Sm at 3.08 Å
Se ×8 at 0.2625 0.8447 0.7518; neighbours 1 Si at 2.32 Å, 3 Na at 2.97–3.10 Å, 2 Sm at 3.08 Å
Volume 327.6 Å³ per formula unit, formation energy -1584 kJ/mol

NaSm2Se3
Space group C2/c (No. 15), 24 atoms in the conventional cell
Cell: a = 7.310 Å, b = 12.568 Å, c = 7.272 Å, β = 109.64 °
Na ×4 at 0.5000 0.9178 0.7500; neighbours 6 Se at 2.98–3.03 Å
Sm ×4 at 0.5000 0.2466 0.7500; neighbours 6 Se at 2.95–2.98 Å
Sm ×4 at 0.5000 0.5842 0.7500; neighbours 6 Se at 2.93–2.96 Å
Se ×8 at 0.2409 0.9149 0.9992; neighbours 4 Sm at 2.93–2.96 Å, 2 Na at 3.00–3.03 Å
Se ×4 at 0.2500 0.2500 0.0000; neighbours 4 Sm at 2.96–2.98 Å, 2 Na at 2.98 Å
Volume 157.3 Å³ per formula unit, formation energy -1190 kJ/mol

NaSm2Se3
Space group Immm (No. 71), 12 atoms in the conventional cell
Cell: a = 4.204 Å, b = 5.904 Å, c = 12.694 Å
Na ×2 at 0.0000 0.0000 0.5000; neighbours 6 Se at 2.95–3.04 Å
Sm ×4 at 0.0000 0.0000 0.1641; neighbours 6 Se at 2.95 Å
Se ×2 at 0.0000 0.5000 0.5000; neighbours 2 Na at 2.95 Å, 4 Sm at 2.96 Å
Se ×4 at 0.0000 0.5000 0.1732; neighbours 4 Sm at 2.95 Å, 2 Na at 3.04 Å
Volume 157.5 Å³ per formula unit, formation energy -1191 kJ/mol

NaSm8Se12
Space group I-42d (No. 122), 84 atoms in the conventional cell
Cell: a = 8.749 Å, c = 26.319 Å
Na ×4 at 0.5000 0.0000 0.2500; neighbours 8 Se at 2.96–3.21 Å
Sm ×16 at 0.6301 0.7453 0.7902; neighbours 8 Se at 2.90–3.20 Å
Sm ×8 at 0.0000 0.0000 0.1663; neighbours 8 Se at 2.92–3.12 Å
Sm ×8 at 0.6211 0.7500 0.1250; neighbours 8 Se at 2.93–3.17 Å
Se ×16 at 0.4224 0.3255 0.2335; neighbours 5 Sm at 2.92–3.12 Å, 1 Na at 2.96 Å
Se ×16 at 0.3196 0.9271 0.1465; neighbours 5 Sm at 2.90–3.14 Å, 1 Na at 3.21 Å
Se ×16 at 0.0714 0.3238 0.1836; neighbours 6 Sm at 2.93–3.20 Å
Volume 503.7 Å³ per formula unit, formation energy -4381 kJ/mol

Na2SnSe3
Space group Pnma (No. 62), 144 atoms in the conventional cell
Cell: a = 13.893 Å, b = 23.649 Å, c = 12.393 Å
Na ×8 at 0.1705 0.8321 0.8791; neighbours 5 Se at 2.84–3.23 Å
Na ×8 at 0.6233 0.4834 0.5703; neighbours 5 Se at 2.80–3.19 Å
Na ×8 at 0.9073 0.6542 0.0766; neighbours 6 Se at 2.80–3.56 Å
Na ×8 at 0.6079 0.9917 0.9372; neighbours 5 Se at 2.91–2.97 Å
Na ×8 at 0.1150 0.1715 0.6144; neighbours 6 Se at 2.89–3.30 Å
Na ×8 at 0.3999 0.1690 0.0726; neighbours 5 Se at 2.84–3.02 Å
Sn ×8 at 0.4080 0.5826 0.7196; neighbours 4 Se at 2.47–2.60 Å
Sn ×8 at 0.1225 0.9158 0.2681; neighbours 4 Se at 2.48–2.59 Å
Sn ×4 at 0.1178 0.2500 0.2732; neighbours 4 Se at 2.47–2.58 Å
Sn ×4 at 0.1817 0.7500 0.2732; neighbours 4 Se at 2.46–2.60 Å
Se ×8 at 0.2989 0.6681 0.6717; neighbours 2 Sn at 2.58 Å, 3 Na at 3.02–3.44 Å
Se ×8 at 0.9434 0.5858 0.5854; neighbours 1 Sn at 2.47 Å, 4 Na at 2.94–3.30 Å
Se ×8 at 0.4735 0.0872 0.4298; neighbours 1 Sn at 2.48 Å, 4 Na at 2.80–3.19 Å
Se ×8 at 0.2130 0.9063 0.4392; neighbours 1 Sn at 2.48 Å, 4 Na at 2.89–3.06 Å
Se ×4 at 0.9412 0.2500 0.2528; neighbours 1 Sn at 2.47 Å, 4 Na at 2.95–2.98 Å
Se ×8 at 0.5544 0.0717 0.7693; neighbours 1 Sn at 2.48 Å, 4 Na at 2.89–3.13 Å
Se ×8 at 0.2018 0.9993 0.1670; neighbours 2 Sn at 2.57 Å, 2 Na at 2.95–3.16 Å
Se ×4 at 0.6925 0.2500 0.0457; neighbours 1 Sn at 2.47 Å, 4 Na at 2.87–2.92 Å
Se ×4 at 0.9452 0.2500 0.5883; neighbours 1 Sn at 2.46 Å, 4 Na at 2.84–3.02 Å
Se ×4 at 0.8577 0.7500 0.1972; neighbours 1 Sn at 2.47 Å, 4 Na at 2.80–3.01 Å
Se ×8 at 0.8436 0.3330 0.8609; neighbours 2 Sn at 2.57–2.60 Å, 3 Na at 3.19–3.56 Å
Volume 169.7 Å³ per formula unit, formation energy -542 kJ/mol